Crystal structure (computed, ±0.03 eV/atom)

NiCeAsO
Space group P4/nmm (No. 129), 8 atoms in the conventional cell, origin choice 2
Cell: a = 4.022 Å, c = 8.029 Å
Ce ×2 at 0.7500 0.7500 0.8508; neighbours 4 O at 2.34 Å, 6 As at 3.27–4.02 Å, 4 Ni at 3.46 Å
Ni ×2 at 0.7500 0.2500 0.5000; neighbours 4 As at 2.34 Å, 4 Ni at 2.84 Å, 4 Ce at 3.46 Å
As ×2 at 0.7500 0.7500 0.3503; neighbours 4 Ni at 2.34 Å, 6 Ce at 3.27–4.02 Å
O ×2 at 0.7500 0.2500 0.0000; neighbours 4 Ce at 2.34 Å
Volume 64.9 Å³ per formula unit, formation energy -2.074 eV/atom

Crystal structures (±0.05 eV per atom)

### CeRuAsO
Space group P4/nmm (No. 129), 8 atoms in the conventional cell, origin choice 2
Cell: a = 4.084 Å, c = 8.219 Å
Ce ×2 at 0.2500 0.2500 0.8585; neighbours 4 O at 2.35 Å, 5 As at 3.33–3.97 Å, 4 Ru at 3.58 Å
As ×2 at 0.2500 0.2500 0.3420; neighbours 4 Ru at 2.42 Å, 5 Ce at 3.33–3.97 Å
Ru ×2 at 0.2500 0.7500 0.5000; neighbours 4 As at 2.42 Å, 4 Ru at 2.89 Å, 4 Ce at 3.58 Å
O ×2 at 0.2500 0.7500 0.0000; neighbours 4 Ce at 2.35 Å
Volume 68.6 Å³ per formula unit, formation energy -8.26 eV per formula unit

### CeOs4As12
Space group Im-3 (No. 204), 34 atoms in the conventional cell
Cell: a = 8.507 Å
Ce ×2 at 0.5000 0.5000 0.5000; neighbours 12 As at 3.22 Å, 8 Os at 3.68 Å
As ×24 at 0.0000 0.1485 0.3483; neighbours 2 Os at 2.44 Å, 2 As at 2.53–2.58 Å, 1 Ce at 3.22 Å
Os ×8 at 0.7500 0.2500 0.2500; neighbours 6 As at 2.44 Å, 2 Ce at 3.68 Å
Volume 307.8 Å³ per formula unit, formation energy -7.46 eV per formula unit

### CePdAs
Space group P6_3/mmc (No. 194), 6 atoms in the conventional cell
Cell: a = 4.349 Å, c = 7.781 Å
Ce ×2 at 0.0000 0.0000 0.5000; neighbours 6 As at 3.18 Å, 6 Pd at 3.18 Å, 8 Ce at 3.89–4.35 Å
As ×2 at 0.6667 0.3333 0.2500; neighbours 3 Pd at 2.51 Å, 6 Ce at 3.18 Å
Pd ×2 at 0.3333 0.6667 0.2500; neighbours 3 As at 2.51 Å, 6 Ce at 3.18 Å
Volume 63.7 Å³ per formula unit, formation energy -4.12 eV per formula unit